Crystal structure (calculated, machine-learned potential, ±0.05 eV/atom)

Tl4FeC6N6
Space group P-1 (No. 2), 34 atoms in the conventional cell
Cell: a = 7.314 Å, b = 7.682 Å, c = 13.087 Å, α = 104.88 °, β = 91.92 °, γ = 98.47 °
Tl ×2 at 0.1504 0.9751 0.6461
Tl ×2 at 0.7175 0.4740 0.5853
Tl ×2 at 0.2406 0.4278 0.0654
Tl ×2 at 0.6620 0.0200 0.8441
Fe ×2 at 0.7705 0.4967 0.2501
C ×2 at 0.5780 0.6398 0.2515
C ×2 at 0.9539 0.3447 0.2426
C ×2 at 0.1246 0.3640 0.6130
C ×2 at 0.0760 0.3485 0.8157
C ×2 at 0.6249 0.3404 0.3180
C ×2 at 0.3349 0.6407 0.8863
N ×2 at 0.9827 0.2585 0.8605
N ×2 at 0.4572 0.7550 0.6357
N ×2 at 0.0578 0.2840 0.5276
N ×2 at 0.9329 0.7500 0.7583
N ×2 at 0.4050 0.7133 0.9719
N ×2 at 0.5461 0.2802 0.7530
Volume 350.5 Å³ per formula unit, formation energy 0.260 eV/atom

---

Crystal structures (±0.03 eV per atom)

KPrInSbO6
Space group F-43m (No. 216), 40 atoms in the conventional cell
Cell: a = 8.049 Å
K ×4 at 0.7500 0.7500 0.2500; neighbours 12 O at 2.85 Å
Pr ×4 at 0.2500 0.2500 0.7500; neighbours 12 O at 2.85 Å
In ×4 at 0.5000 0.5000 0.0000; neighbours 6 O at 2.08 Å
Sb ×4 at 0.0000 0.5000 0.0000; neighbours 6 O at 1.94 Å
O ×24 at 0.0000 0.2588 0.0000; neighbours 1 Sb at 1.94 Å, 1 In at 2.08 Å, 2 K at 2.85 Å, 2 Pr at 2.85 Å
Volume 130.4 Å³ per formula unit, formation energy -22.40 eV per formula unit

SrF2
Space group P6_3/mmc (No. 194), 6 atoms in the conventional cell
Cell: a = 4.103 Å, c = 5.663 Å
Sr ×2 at 0.6667 0.3333 0.7500; neighbours 11 F at 2.37–2.83 Å
F ×2 at 0.0000 0.0000 0.0000; neighbours 6 Sr at 2.76 Å
F ×2 at 0.6667 0.3333 0.2500; neighbours 5 Sr at 2.37–2.83 Å
Volume 41.3 Å³ per formula unit, formation energy -12.32 eV per formula unit